Relaxed crystal structure (calculated, machine-learned potential, ±0.03 eV/atom)

### CrTi2V3P6O24
Space group P1 (No. 1), 36 atoms in the conventional cell
Cell: a = 8.285 Å, b = 8.296 Å, c = 8.366 Å, α = 61.65 °, β = 61.80 °, γ = 61.95 °
Ti ×1 at 0.0015 0.0011 0.9994; neighbours 6 O at 2.05–2.11 Å, 1 V at 2.82 Å
Ti ×1 at 0.4999 0.4999 0.5001; neighbours 6 O at 2.05–2.10 Å, 2 V at 2.83 Å
V ×1 at 0.3567 0.3585 0.3607; neighbours 6 O at 1.91–2.06 Å, 1 Ti at 2.84 Å
V ×1 at 0.1405 0.1428 0.1398; neighbours 6 O at 1.91–2.06 Å, 1 Ti at 2.82 Å
V ×1 at 0.6431 0.6398 0.6404; neighbours 6 O at 1.90–2.07 Å, 1 Ti at 2.83 Å
Cr ×1 at 0.8582 0.8601 0.8594; neighbours 6 O at 1.91–2.02 Å
P ×1 at 0.7504 0.0417 0.4593; neighbours 4 O at 1.50–1.57 Å
P ×1 at 0.0416 0.4607 0.7496; neighbours 4 O at 1.49–1.56 Å
P ×1 at 0.4593 0.7487 0.0429; neighbours 4 O at 1.49–1.57 Å
P ×1 at 0.5434 0.2484 0.9570; neighbours 4 O at 1.49–1.57 Å
P ×1 at 0.9566 0.5437 0.2472; neighbours 4 O at 1.50–1.56 Å
P ×1 at 0.2487 0.9569 0.5451; neighbours 4 O at 1.49–1.57 Å
O ×1 at 0.8917 0.5008 0.6710; neighbours 1 P at 1.50 Å, 1 V at 1.90 Å
O ×1 at 0.4996 0.6768 0.8906; neighbours 1 P at 1.49 Å, 1 V at 1.95 Å
O ×1 at 0.6770 0.8892 0.4942; neighbours 1 P at 1.50 Å, 1 V at 1.92 Å
O ×1 at 0.9073 0.0577 0.2561; neighbours 1 P at 1.57 Å, 1 V at 2.01 Å, 1 Ti at 2.11 Å
O ×1 at 0.8206 0.0002 0.6142; neighbours 1 P at 1.50 Å, 1 Cr at 1.91 Å
O ×1 at 0.5972 0.2470 0.4394; neighbours 1 P at 1.56 Å, 1 V at 2.05 Å, 1 Ti at 2.08 Å
O ×1 at 0.0548 0.2553 0.9030; neighbours 1 P at 1.56 Å, 1 Ti at 2.05 Å, 1 V at 2.06 Å
O ×1 at 0.2473 0.4428 0.5976; neighbours 1 P at 1.56 Å, 1 Ti at 2.05 Å, 1 V at 2.06 Å
O ×1 at 0.3891 0.1768 0.9924; neighbours 1 P at 1.51 Å, 1 V at 1.91 Å
O ×1 at 0.4408 0.5924 0.2471; neighbours 1 P at 1.57 Å, 1 V at 2.01 Å, 1 Ti at 2.10 Å
O ×1 at 0.7493 0.0949 0.9360; neighbours 1 P at 1.57 Å, 1 Cr at 2.00 Å, 1 Ti at 2.09 Å
O ×1 at 0.9988 0.3913 0.1719; neighbours 1 P at 1.50 Å, 1 V at 1.91 Å
O ×1 at 0.0004 0.6136 0.8228; neighbours 1 P at 1.49 Å, 1 Cr at 1.91 Å
O ×1 at 0.2532 0.9029 0.0615; neighbours 1 P at 1.57 Å, 1 V at 2.04 Å, 1 Ti at 2.08 Å
O ×1 at 0.5594 0.4057 0.7538; neighbours 1 P at 1.57 Å, 1 V at 2.01 Å, 1 Ti at 2.10 Å
O ×1 at 0.6121 0.8213 0.0076; neighbours 1 P at 1.50 Å, 1 Cr at 1.91 Å
O ×1 at 0.7526 0.5575 0.4011; neighbours 1 P at 1.56 Å, 1 Ti at 2.06 Å, 1 V at 2.07 Å
O ×1 at 0.9402 0.7490 0.0933; neighbours 1 P at 1.56 Å, 1 Cr at 2.02 Å, 1 Ti at 2.08 Å
O ×1 at 0.4034 0.7523 0.5628; neighbours 1 P at 1.56 Å, 1 V at 2.03 Å, 1 Ti at 2.09 Å
O ×1 at 0.1778 0.9996 0.3909; neighbours 1 P at 1.49 Å, 1 V at 1.95 Å
O ×1 at 0.0931 0.9397 0.7487; neighbours 1 P at 1.57 Å, 1 Cr at 2.00 Å, 1 Ti at 2.09 Å
O ×1 at 0.3211 0.1109 0.5100; neighbours 1 P at 1.51 Å, 1 V at 1.91 Å
O ×1 at 0.5040 0.3167 0.1117; neighbours 1 P at 1.49 Å, 1 V at 1.96 Å
O ×1 at 0.1096 0.5035 0.3214; neighbours 1 P at 1.50 Å, 1 V at 1.92 Å
Volume 423.0 Å³ per formula unit, formation energy -2.623 eV/atom

---

Relaxed crystal structures (±1.2 kcal/mol per atom)

BiXeF9
Space group P-1 (No. 2), 22 atoms in the conventional cell
Cell: a = 5.644 Å, b = 7.611 Å, c = 8.559 Å, α = 98.25 °, β = 109.15 °, γ = 93.71 °
Bi ×2 at 0.0410 0.3433 0.2498
Xe ×2 at 0.4842 0.1669 0.7841
F ×2 at 0.3014 0.4491 0.1743
F ×2 at 0.3096 0.1241 0.9359
F ×2 at 0.8293 0.8886 0.3840
F ×2 at 0.7765 0.5624 0.5128
F ×2 at 0.8494 0.2330 0.9935
F ×2 at 0.3851 0.8032 0.3917
F ×2 at 0.7494 0.2225 0.2851
F ×2 at 0.1941 0.1190 0.2581
F ×2 at 0.1430 0.4501 0.8023
Volume 170.6 Å³ per formula unit, formation energy -304 kcal/mol

Hf2VOs
Space group P1 (No. 1), 4 atoms in the conventional cell
Cell: a = 3.046 Å, b = 4.778 Å, c = 5.016 Å, α = 99.87 °, β = 98.09 °, γ = 94.21 °
Hf ×1 at 0.3480 0.8459 0.4385
Hf ×1 at 0.1656 0.3976 0.8070
V ×1 at 0.7762 0.9094 0.9789
Os ×1 at 0.7103 0.3470 0.2756
Volume 70.8 Å³ per formula unit, formation energy -10 kcal/mol

CeTiFe11
Space group Imm2 (No. 44), 26 atoms in the conventional cell
Cell: a = 4.753 Å, b = 8.542 Å, c = 8.548 Å
Ce ×2 at 0.5000 0.5000 0.5063
Ti ×2 at 0.5000 0.5000 0.1317
Fe ×2 at 0.0000 0.5000 0.7324
Fe ×2 at 0.0000 0.5000 0.2725
Fe ×4 at 0.5000 0.7815 0.9992
Fe ×8 at 0.7491 0.7488 0.7512
Fe ×2 at 0.5000 0.5000 0.8542
Fe ×4 at 0.0000 0.3569 0.9998
Volume 173.5 Å³ per formula unit, formation energy -9 kcal/mol